Crystal structures (calculated, machine-learned potential, ±0.7 kcal/mol per atom)

SrLaFeVO6
Space group P1 (No. 1), 20 atoms in the conventional cell
Cell: a = 5.464 Å, b = 5.481 Å, c = 9.477 Å, α = 89.76 °, β = 73.77 °, γ = 60.19 °
Sr ×1 at 0.7472 0.6246 0.8758
Sr ×1 at 0.7552 0.1238 0.3720
La ×1 at 0.2468 0.8765 0.6287
La ×1 at 0.2399 0.3811 0.1265
V ×1 at 0.5015 0.2487 0.7479
V ×1 at 0.4967 0.7527 0.2503
Fe ×1 at 0.9960 0.5011 0.5011
Fe ×1 at 0.0012 0.0006 0.9983
O ×1 at 0.7890 0.3497 0.6410
O ×1 at 0.7642 0.8539 0.1399
O ×1 at 0.3186 0.3400 0.6035
O ×1 at 0.2959 0.8357 0.1027
O ×1 at 0.7924 0.8624 0.6410
O ×1 at 0.7831 0.3637 0.1402
O ×1 at 0.2249 0.1331 0.8551
O ×1 at 0.2411 0.6385 0.3581
O ×1 at 0.6717 0.1626 0.9032
O ×1 at 0.6860 0.6682 0.4064
O ×1 at 0.2202 0.6381 0.8556
O ×1 at 0.2283 0.1449 0.3528
Volume 116.7 Å³ per formula unit, formation energy -668 kcal/mol

---

LaFeTeO6
Space group P-31c (No. 163), 18 atoms in the conventional cell
Cell: a = 5.194 Å, c = 10.324 Å
La ×2 at 0.0000 0.0000 0.5000
Fe ×2 at 0.3333 0.6667 0.2500
Te ×2 at 0.6667 0.3333 0.2500
O ×12 at 0.6342 0.0143 0.3551
Volume 120.6 Å³ per formula unit, formation energy -451 kcal/mol

---

La2FeVO6
Space group P2_1/c (No. 14), 20 atoms in the conventional cell
Cell: a = 5.510 Å, b = 5.541 Å, c = 9.595 Å, β = 124.96 °
La ×4 at 0.7568 0.4629 0.2501
V ×2 at 0.0000 0.0000 0.5000
Fe ×2 at 0.5000 0.0000 0.0000
O ×4 at 0.6740 0.0144 0.2492
O ×4 at 0.2443 0.2122 0.4606
O ×4 at 0.1716 0.7839 0.9598
Volume 120.1 Å³ per formula unit, formation energy -704 kcal/mol

---

LaFeVO6
Space group Pc (No. 7), 18 atoms in the conventional cell
Cell: a = 5.093 Å, b = 6.327 Å, c = 9.142 Å, β = 122.56 °
La ×2 at 0.7358 0.1100 0.7476
V ×2 at 0.5384 0.6423 0.5546
Fe ×2 at 0.9371 0.6602 0.9997
O ×2 at 0.8231 0.2794 0.2619
O ×2 at 0.3108 0.1407 0.9945
O ×2 at 0.7966 0.0814 0.4985
O ×2 at 0.0315 0.6250 0.2059
O ×2 at 0.7046 0.6103 0.4302
O ×2 at 0.3612 0.5902 0.0567
Volume 124.1 Å³ per formula unit, formation energy -497 kcal/mol

---

LaFeWO6
Space group Pc (No. 7), 18 atoms in the conventional cell
Cell: a = 5.439 Å, b = 5.477 Å, c = 9.427 Å, β = 125.25 °
La ×2 at 0.2555 0.7781 0.2480
Fe ×2 at 0.0033 0.7484 0.4978
W ×2 at 0.4998 0.2592 0.4975
O ×2 at 0.2075 0.7547 0.7561
O ×2 at 0.7356 0.9762 0.9754
O ×2 at 0.2990 0.9915 0.5276
O ×2 at 0.8089 0.2570 0.7448
O ×2 at 0.2633 0.4700 0.5333
O ×2 at 0.6878 0.4757 0.9697
Volume 114.7 Å³ per formula unit, formation energy -521 kcal/mol

---

ZnLa2FeO6
Space group R-3 (No. 148), 30 atoms in the conventional cell
Cell: a = 5.534 Å, c = 13.126 Å
La ×6 at 0.6667 0.3333 0.5824
Zn ×3 at 0.6667 0.3333 0.8333
Fe ×3 at 0.6667 0.3333 0.3333
O ×18 at 0.3171 0.0962 0.9189
Volume 116.1 Å³ per formula unit, formation energy -623 kcal/mol


Crystal structure (±0.03 eV/atom)

ZnLaFe2O6
Space group Imm2 (No. 44), 20 atoms in the conventional cell
Cell: a = 5.464 Å, b = 7.493 Å, c = 5.256 Å
La ×2 at 0.5000 0.0000 0.7420
Zn ×2 at 0.0000 0.0000 0.2824
Fe ×4 at 0.0000 0.2491 0.7504
O ×2 at 0.0000 0.0000 0.8927
O ×8 at 0.7290 0.6936 0.9760
O ×2 at 0.5000 0.0000 0.1785
Volume 107.6 Å³ per formula unit, formation energy -2.092 eV/atom